Relaxed crystal structures (calculated, from a machine-learned potential, ±3 kJ/mol per atom)

TlV5S8
Space group C2/m (No. 12), 28 atoms in the conventional cell
Cell: a = 17.332 Å, b = 3.259 Å, c = 8.480 Å, β = 103.98 °
Tl ×2 at 0.0000 0.0000 0.0000; neighbours 10 S at 3.17–3.27 Å
V ×4 at 0.1480 0.0000 0.4930; neighbours 6 S at 2.27–2.57 Å
V ×2 at 0.5000 0.0000 0.5000; neighbours 6 S at 2.38 Å
V ×4 at 0.2896 0.5000 0.1424; neighbours 6 S at 2.28–2.49 Å
S ×4 at 0.4265 0.5000 0.3207; neighbours 4 V at 2.27–2.49 Å, 1 Tl at 3.27 Å
S ×4 at 0.0847 0.5000 0.3156; neighbours 3 V at 2.31–2.39 Å, 2 Tl at 3.17 Å
S ×4 at 0.2597 0.0000 0.3419; neighbours 5 V at 2.47–2.57 Å
S ×4 at 0.3404 0.0000 0.9979; neighbours 3 V at 2.28–2.34 Å, 2 Tl at 3.21 Å
Volume 232.4 Å³ per formula unit, formation energy -1411 kJ/mol

Tl3VS4
Space group I-43m (No. 217), 16 atoms in the conventional cell
Cell: a = 7.441 Å
Tl ×6 at 0.0000 0.5000 0.5000; neighbours 4 S at 3.04 Å
V ×2 at 0.5000 0.5000 0.5000; neighbours 4 S at 2.16 Å
S ×8 at 0.6678 0.6678 0.3322; neighbours 1 V at 2.16 Å, 3 Tl at 3.04 Å
Volume 206.0 Å³ per formula unit, formation energy -458 kJ/mol
Same arrangement of atoms: In3VSe4, Tl3TaSe4, Tl3NbS4, Tl3TaS4

Tl3V24S32
Space group P1 (No. 1), 59 atoms in the conventional cell
Cell: a = 8.572 Å, b = 9.293 Å, c = 13.212 Å, α = 97.91 °, β = 105.19 °, γ = 91.85 °
Tl ×1 at 0.0259 0.9847 0.0591; neighbours 7 S at 2.69–3.57 Å, 1 V at 2.77 Å
Tl ×1 at 0.6785 0.6484 0.3201; neighbours 8 S at 2.70–3.45 Å, 1 V at 2.80 Å
Tl ×1 at 0.3241 0.2966 0.6573; neighbours 8 S at 2.78–3.60 Å
V ×1 at 0.1936 0.0303 0.9122; neighbours 5 S at 2.38–2.53 Å, 1 V at 2.72 Å, 1 Tl at 2.77 Å
V ×1 at 0.2592 0.6102 0.0349; neighbours 5 S at 2.24–2.62 Å
V ×1 at 0.4200 0.3348 0.9509; neighbours 6 S at 2.36–2.55 Å
V ×1 at 0.3475 0.2996 0.2452; neighbours 5 S at 2.27–2.46 Å
V ×1 at 0.7799 0.0625 0.3168; neighbours 6 S at 2.33–2.55 Å, 1 V at 2.77 Å
V ×1 at 0.4720 0.8760 0.2990; neighbours 5 S at 2.26–2.49 Å, 1 Tl at 2.80 Å
V ×1 at 0.0692 0.6605 0.2498; neighbours 6 S at 2.34–2.52 Å, 1 V at 2.80 Å
V ×1 at 0.8818 0.3965 0.1689; neighbours 5 S at 2.36–2.44 Å, 1 V at 2.80 Å
V ×1 at 0.1292 0.1275 0.3684; neighbours 6 S at 2.26–2.51 Å, 1 V at 2.47 Å
V ×1 at 0.0172 0.0045 0.4906; neighbours 6 S at 2.28–2.77 Å, 4 V at 2.47–2.86 Å
V ×1 at 0.4975 0.8426 0.5456; neighbours 6 S at 2.35–2.57 Å
V ×1 at 0.2048 0.5826 0.4984; neighbours 6 S at 2.40–2.68 Å
V ×1 at 0.8092 0.4307 0.4966; neighbours 6 S at 2.35–2.71 Å
V ×1 at 0.5051 0.1657 0.4352; neighbours 6 S at 2.33–2.67 Å
V ×1 at 0.8533 0.8853 0.6194; neighbours 6 S at 2.34–2.51 Å, 3 V at 2.62–2.82 Å
V ×1 at 0.7230 0.7791 0.7544; neighbours 6 S at 2.38–2.66 Å, 2 V at 2.61 Å
V ×1 at 0.2347 0.6424 0.7944; neighbours 6 S at 2.37–2.54 Å
V ×1 at 0.9286 0.3472 0.7364; neighbours 6 S at 2.36–2.56 Å
V ×1 at 0.6826 0.0875 0.8652; neighbours 5 S at 2.29–2.42 Å, 1 V at 2.68 Å
V ×1 at 0.1934 0.9303 0.6904; neighbours 6 S at 2.31–2.87 Å, 2 V at 2.82–2.86 Å
V ×1 at 0.5827 0.5167 0.6956; neighbours 5 S at 2.30–2.53 Å, 1 V at 2.61 Å
V ×1 at 0.5812 0.7102 0.0215; neighbours 6 S at 2.38–2.52 Å
V ×1 at 0.9371 0.4263 0.9663; neighbours 6 S at 2.40–2.71 Å
V ×1 at 0.5171 0.0238 0.0014; neighbours 6 S at 2.36–2.69 Å, 2 V at 2.68–2.72 Å
S ×1 at 0.8504 0.6170 0.0868; neighbours 4 V at 2.43–2.48 Å
S ×1 at 0.3480 0.1876 0.0657; neighbours 4 V at 2.36–2.46 Å, 1 Tl at 3.27 Å
S ×1 at 0.5992 0.9220 0.1657; neighbours 4 V at 2.37–2.51 Å, 1 Tl at 3.45 Å
S ×1 at 0.1424 0.4394 0.1432; neighbours 5 V at 2.37–2.62 Å
S ×1 at 0.6958 0.2709 0.0089; neighbours 5 V at 2.35–2.71 Å
S ×1 at 0.2208 0.7830 0.1603; neighbours 3 V at 2.24–2.47 Å, 1 Tl at 2.80 Å
S ×1 at 0.4976 0.5217 0.1051; neighbours 3 V at 2.24–2.42 Å, 1 Tl at 2.92 Å
S ×1 at 0.9345 0.1602 0.2092; neighbours 3 V at 2.36–2.42 Å, 1 Tl at 2.69 Å
S ×1 at 0.6261 0.2921 0.3235; neighbours 4 V at 2.35–2.56 Å, 1 Tl at 3.33 Å
S ×1 at 0.9775 0.8897 0.3169; neighbours 4 V at 2.33–2.44 Å, 1 Tl at 3.36 Å
S ×1 at 0.3319 0.7073 0.3833; neighbours 4 V at 2.40–2.49 Å, 1 Tl at 3.33 Å
S ×1 at 0.9498 0.2293 0.4508; neighbours 4 V at 2.26–2.35 Å, 1 Tl at 3.60 Å
S ×1 at 0.3176 0.0675 0.2764; neighbours 4 V at 2.26–2.33 Å, 1 Tl at 3.25 Å
S ×1 at 0.9546 0.5078 0.3512; neighbours 4 V at 2.40–2.71 Å, 1 Tl at 2.70 Å
S ×1 at 0.3032 0.3543 0.4193; neighbours 4 V at 2.42–2.50 Å, 1 Tl at 3.22 Å
S ×1 at 0.6838 0.9705 0.4560; neighbours 6 V at 2.41–2.77 Å, 1 Tl at 3.26 Å
S ×1 at 0.3063 0.0335 0.5251; neighbours 5 V at 2.40–2.87 Å, 1 Tl at 2.78 Å
S ×1 at 0.6889 0.6533 0.5713; neighbours 5 V at 2.44–2.53 Å, 1 Tl at 3.29 Å
S ×1 at 0.0634 0.4921 0.6348; neighbours 4 V at 2.44–2.63 Å, 1 Tl at 2.91 Å
S ×1 at 0.6601 0.0035 0.6907; neighbours 4 V at 2.29–2.38 Å
S ×1 at 0.0440 0.7775 0.5397; neighbours 4 V at 2.29–2.40 Å
S ×1 at 0.6709 0.3071 0.6021; neighbours 4 V at 2.41–2.46 Å, 1 Tl at 3.24 Å
S ×1 at 0.0196 0.1140 0.6622; neighbours 4 V at 2.31–2.49 Å, 1 Tl at 3.09 Å
S ×1 at 0.4044 0.7242 0.6783; neighbours 6 V at 2.48–2.69 Å
S ×1 at 0.0279 0.8314 0.7873; neighbours 5 V at 2.39–2.55 Å
S ×1 at 0.4909 0.5263 0.8551; neighbours 4 V at 2.43–2.52 Å, 1 Tl at 3.12 Å
S ×1 at 0.9528 0.1841 0.8799; neighbours 4 V at 2.40–2.56 Å, 1 Tl at 3.15 Å
S ×1 at 0.3260 0.8089 0.9542; neighbours 5 V at 2.37–2.44 Å, 1 Tl at 3.57 Å
S ×1 at 0.8306 0.5535 0.8195; neighbours 4 V at 2.30–2.49 Å
S ×1 at 0.3916 0.0957 0.8248; neighbours 5 V at 2.40–2.55 Å, 1 Tl at 3.04 Å
S ×1 at 0.7172 0.8711 0.9338; neighbours 4 V at 2.31–2.52 Å, 1 Tl at 2.81 Å
S ×1 at 0.1650 0.4425 0.8830; neighbours 5 V at 2.31–2.49 Å
Volume 1003.4 Å³ per formula unit, formation energy -4868 kJ/mol

TlV12S16
Space group Cm (No. 8), 58 atoms in the conventional cell
Cell: a = 18.274 Å, b = 6.476 Å, c = 9.140 Å, β = 120.00 °
Tl ×2 at 0.8726 0.0000 0.9998; neighbours 9 S at 3.01–3.36 Å
V ×2 at 0.3140 0.5000 0.5149; neighbours 6 S at 2.32–2.50 Å, 2 V at 2.77 Å
V ×2 at 0.3141 0.0000 0.5133; neighbours 6 S at 2.33–2.51 Å, 2 V at 2.76 Å
V ×2 at 0.1142 0.5000 0.3664; neighbours 6 S at 2.33–2.49 Å, 2 V at 2.80 Å
V ×2 at 0.1164 0.0000 0.3725; neighbours 6 S at 2.33–2.53 Å, 2 V at 2.74 Å
V ×2 at 0.1860 0.5000 0.1157; neighbours 6 S at 2.34–2.52 Å, 2 V at 2.74 Å
V ×2 at 0.1892 0.0000 0.1173; neighbours 6 S at 2.32–2.49 Å, 2 V at 2.80 Å
V ×4 at 0.9304 0.2504 0.4896; neighbours 6 S at 2.32–2.53 Å, 2 V at 2.76 Å
V ×4 at 0.1275 0.2457 0.6265; neighbours 6 S at 2.32–2.53 Å, 2 V at 2.74–2.80 Å
V ×4 at 0.0591 0.2543 0.8839; neighbours 6 S at 2.32–2.53 Å, 2 V at 2.74–2.80 Å
S ×2 at 0.0387 0.0000 0.6677; neighbours 6 V at 2.43–2.45 Å
S ×2 at 0.0393 0.5000 0.6657; neighbours 6 V at 2.43–2.45 Å
S ×4 at 0.2056 0.7506 0.3333; neighbours 6 V at 2.45 Å
S ×2 at 0.2260 0.0000 0.6535; neighbours 4 V at 2.32–2.51 Å
S ×2 at 0.2224 0.5000 0.6467; neighbours 4 V at 2.33–2.50 Å, 1 Tl at 3.01 Å
S ×2 at 0.0492 0.0000 0.0545; neighbours 4 V at 2.33–2.53 Å, 1 Tl at 3.01 Å
S ×2 at 0.0453 0.5000 0.0528; neighbours 4 V at 2.32–2.49 Å
S ×2 at 0.3462 0.0000 0.2953; neighbours 4 V at 2.32–2.49 Å
S ×2 at 0.3448 0.5000 0.2973; neighbours 4 V at 2.32–2.52 Å, 1 Tl at 3.01 Å
S ×4 at 0.0178 0.7512 0.3448; neighbours 4 V at 2.33–2.53 Å, 1 Tl at 3.35 Å
S ×4 at 0.2000 0.7506 0.9463; neighbours 4 V at 2.32–2.53 Å, 1 Tl at 3.36 Å
S ×4 at 0.8992 0.7495 0.7089; neighbours 4 V at 2.33–2.53 Å, 1 Tl at 3.35 Å
Volume 468.3 Å³ per formula unit, formation energy -3183 kJ/mol

Tl3V24S32
Space group P1 (No. 1), 59 atoms in the conventional cell
Cell: a = 9.036 Å, b = 9.284 Å, c = 12.005 Å, α = 93.38 °, β = 97.23 °, γ = 97.43 °
Tl ×1 at 0.9443 0.9376 0.0553; neighbours 9 S at 2.91–3.49 Å
Tl ×1 at 0.5506 0.5497 0.4340; neighbours 9 S at 2.90–3.44 Å
Tl ×1 at 0.2936 0.2867 0.6900; neighbours 9 S at 2.80–3.36 Å
V ×1 at 0.3315 0.9476 0.0010; neighbours 6 S at 2.34–2.58 Å
V ×1 at 0.1117 0.6419 0.9802; neighbours 7 S at 2.33–3.02 Å, 2 V at 2.52–2.58 Å
V ×1 at 0.3664 0.4168 0.0438; neighbours 6 S at 2.33–2.54 Å, 1 V at 2.58 Å
V ×1 at 0.3941 0.3054 0.2356; neighbours 7 S at 2.39–2.79 Å, 2 V at 2.56 Å
V ×1 at 0.7634 0.0570 0.2730; neighbours 6 S at 2.37–2.60 Å
V ×1 at 0.4353 0.8319 0.2607; neighbours 6 S at 2.36–2.68 Å
V ×1 at 0.0794 0.6747 0.2614; neighbours 6 S at 2.36–2.55 Å
V ×1 at 0.7513 0.4372 0.2131; neighbours 6 S at 2.39–2.59 Å
V ×1 at 0.1201 0.2076 0.2526; neighbours 7 S at 2.40–3.10 Å, 2 V at 2.56–2.65 Å
V ×1 at 0.1489 0.0842 0.4462; neighbours 6 S at 2.32–2.55 Å, 1 V at 2.65 Å
V ×1 at 0.5009 0.8240 0.5509; neighbours 6 S at 2.40–2.50 Å, 1 V at 2.87 Å
V ×1 at 0.1536 0.5491 0.4956; neighbours 6 S at 2.37–2.79 Å
V ×1 at 0.8223 0.3776 0.4881; neighbours 5 S at 2.36–2.44 Å, 1 V at 2.62 Å
V ×1 at 0.5463 0.1225 0.4967; neighbours 6 S at 2.38–2.67 Å, 1 V at 2.87 Å
V ×1 at 0.9000 0.8314 0.4950; neighbours 6 S at 2.37–2.62 Å
V ×1 at 0.8641 0.9386 0.7506; neighbours 6 S at 2.42–2.68 Å
V ×1 at 0.1399 0.6149 0.7737; neighbours 7 S at 2.37–2.75 Å, 2 V at 2.52–2.61 Å
V ×1 at 0.8416 0.2198 0.6617; neighbours 5 S at 2.30–2.47 Å, 2 V at 2.62–2.79 Å
V ×1 at 0.6039 0.2434 0.7861; neighbours 5 S at 2.36–2.41 Å, 1 V at 2.79 Å
V ×1 at 0.3105 0.8548 0.7420; neighbours 6 S at 2.39–2.56 Å, 1 V at 2.61 Å
V ×1 at 0.6494 0.6000 0.7693; neighbours 6 S at 2.37–2.67 Å
V ×1 at 0.6114 0.6712 0.0122; neighbours 6 S at 2.40–2.60 Å
V ×1 at 0.9532 0.3943 0.9982; neighbours 6 S at 2.36–2.65 Å, 1 V at 2.58 Å
V ×1 at 0.6557 0.0851 0.9842; neighbours 6 S at 2.39–2.69 Å
S ×1 at 0.8733 0.6070 0.0944; neighbours 5 V at 2.44–2.69 Å, 1 Tl at 3.13 Å
S ×1 at 0.2379 0.1700 0.0788; neighbours 4 V at 2.39–2.51 Å, 1 Tl at 3.17 Å
S ×1 at 0.5833 0.9138 0.1158; neighbours 5 V at 2.40–2.57 Å, 1 Tl at 3.41 Å
S ×1 at 0.1683 0.4519 0.1721; neighbours 6 V at 2.53–3.02 Å
S ×1 at 0.5578 0.2777 0.0951; neighbours 4 V at 2.33–2.49 Å
S ×1 at 0.2109 0.8071 0.1333; neighbours 4 V at 2.33–2.39 Å, 1 Tl at 2.91 Å
S ×1 at 0.5236 0.5813 0.1905; neighbours 5 V at 2.44–2.79 Å, 1 Tl at 2.94 Å
S ×1 at 0.8721 0.2287 0.1403; neighbours 5 V at 2.48–2.69 Å, 1 Tl at 3.01 Å
S ×1 at 0.6321 0.2592 0.3418; neighbours 5 V at 2.40–2.56 Å, 1 Tl at 3.07 Å
S ×1 at 0.9842 0.9060 0.3186; neighbours 5 V at 2.41–3.10 Å, 1 Tl at 3.17 Å
S ×1 at 0.3013 0.7178 0.3997; neighbours 4 V at 2.37–2.45 Å, 1 Tl at 2.90 Å
S ×1 at 0.9523 0.2144 0.3925; neighbours 4 V at 2.32–2.40 Å
S ×1 at 0.3375 0.0650 0.3189; neighbours 5 V at 2.44–2.64 Å
S ×1 at 0.9069 0.5792 0.3871; neighbours 5 V at 2.39–2.62 Å, 1 Tl at 3.32 Å
S ×1 at 0.2706 0.3402 0.4167; neighbours 4 V at 2.42–2.59 Å, 2 Tl at 2.96–3.33 Å
S ×1 at 0.6508 0.9157 0.4119; neighbours 5 V at 2.40–2.58 Å, 1 Tl at 3.44 Å
S ×1 at 0.3308 0.9975 0.5749; neighbours 4 V at 2.36–2.48 Å, 1 Tl at 3.02 Å
S ×1 at 0.7416 0.7347 0.6229; neighbours 4 V at 2.37–2.50 Å, 1 Tl at 2.98 Å
S ×1 at 0.0311 0.4133 0.6354; neighbours 4 V at 2.38–2.45 Å, 1 Tl at 2.80 Å
S ×1 at 0.0985 0.7450 0.6115; neighbours 4 V at 2.37–2.39 Å
S ×1 at 0.6410 0.0344 0.6700; neighbours 5 V at 2.35–2.46 Å
S ×1 at 0.6439 0.3695 0.6247; neighbours 5 V at 2.36–2.67 Å, 2 Tl at 3.01–3.36 Å
S ×1 at 0.9936 0.0557 0.6065; neighbours 4 V at 2.30–2.53 Å, 1 Tl at 3.24 Å
S ×1 at 0.3927 0.6352 0.6671; neighbours 5 V at 2.42–2.79 Å, 2 Tl at 3.28–3.40 Å
S ×1 at 0.0968 0.8591 0.8551; neighbours 5 V at 2.50–2.59 Å, 1 Tl at 3.02 Å
S ×1 at 0.5467 0.4443 0.8981; neighbours 4 V at 2.37–2.54 Å, 1 Tl at 3.30 Å
S ×1 at 0.8459 0.1908 0.8656; neighbours 5 V at 2.40–2.68 Å, 1 Tl at 3.49 Å
S ×1 at 0.3558 0.7130 0.9170; neighbours 5 V at 2.39–2.56 Å
S ×1 at 0.9018 0.5535 0.8451; neighbours 4 V at 2.36–2.46 Å
S ×1 at 0.4280 0.0735 0.8567; neighbours 4 V at 2.34–2.43 Å, 1 Tl at 3.14 Å
S ×1 at 0.6927 0.8357 0.8779; neighbours 4 V at 2.40–2.66 Å, 1 Tl at 2.93 Å
S ×1 at 0.1650 0.4171 0.9000; neighbours 4 V at 2.35–2.46 Å, 1 Tl at 3.15 Å
Volume 987.8 Å³ per formula unit, formation energy -4601 kJ/mol

TlV12S16
Space group P-1 (No. 2), 29 atoms in the conventional cell
Cell: a = 3.244 Å, b = 9.132 Å, c = 15.805 Å, α = 90.02 °, β = 90.00 °, γ = 90.01 °
Tl ×1 at 0.5000 0.0000 0.0000; neighbours 6 S at 3.07–3.09 Å
V ×2 at 0.2500 0.0715 0.4418; neighbours 6 S at 2.32–2.50 Å, 2 V at 2.78 Å
V ×2 at 0.2516 0.5702 0.9411; neighbours 6 S at 2.33–2.52 Å, 2 V at 2.78 Å
V ×2 at 0.2508 0.1280 0.2458; neighbours 6 S at 2.33–2.53 Å, 2 V at 2.78 Å
V ×2 at 0.2506 0.6258 0.7418; neighbours 6 S at 2.33–2.50 Å, 2 V at 2.78 Å
V ×2 at 0.2496 0.8013 0.3164; neighbours 6 S at 2.33–2.49 Å, 2 V at 2.77 Å
V ×2 at 0.2516 0.3032 0.8128; neighbours 6 S at 2.33–2.54 Å, 2 V at 2.77 Å
S ×2 at 0.2489 0.5002 0.1678; neighbours 6 V at 2.44 Å
S ×2 at 0.2500 0.9998 0.6658; neighbours 6 V at 2.44 Å
S ×2 at 0.2495 0.3005 0.3547; neighbours 4 V at 2.33–2.50 Å
S ×2 at 0.2477 0.7987 0.8515; neighbours 4 V at 2.33–2.52 Å, 1 Tl at 3.09 Å
S ×2 at 0.2469 0.8792 0.1751; neighbours 4 V at 2.33–2.53 Å, 1 Tl at 3.09 Å
S ×2 at 0.2505 0.3803 0.6721; neighbours 4 V at 2.33–2.50 Å
S ×2 at 0.2499 0.8211 0.4732; neighbours 4 V at 2.32–2.49 Å
S ×2 at 0.2467 0.3208 0.9733; neighbours 4 V at 2.33–2.54 Å, 1 Tl at 3.07 Å
Volume 468.3 Å³ per formula unit, formation energy -3165 kJ/mol

TlY3S6
Space group Pm (No. 6), 10 atoms in the conventional cell
Cell: a = 5.746 Å, b = 4.834 Å, c = 8.342 Å, β = 90.88 °
Y ×1 at 0.1511 0.0000 0.4075; neighbours 7 S at 2.69–2.95 Å
Y ×1 at 0.7014 0.5000 0.2095; neighbours 7 S at 2.67–3.14 Å
Y ×1 at 0.7275 0.0000 0.7741; neighbours 6 S at 2.67–2.90 Å
Tl ×1 at 0.2953 0.0000 0.9981; neighbours 8 S at 2.65–3.40 Å
S ×2 at 0.1318 0.7130 0.6934; neighbours 1 S at 2.06 Å, 2 Y at 2.76–2.80 Å, 1 Tl at 3.03 Å
S ×1 at 0.6502 0.0000 0.4466; neighbours 5 Y at 2.76–3.14 Å
S ×1 at 0.8661 0.0000 0.1105; neighbours 2 Tl at 2.65–3.40 Å, 4 Y at 2.73–2.95 Å
S ×1 at 0.2158 0.5000 0.2748; neighbours 4 Y at 2.69–3.00 Å, 2 Tl at 3.38 Å
S ×1 at 0.6293 0.5000 0.8923; neighbours 3 Y at 2.67 Å, 2 Tl at 3.22 Å
Volume 231.7 Å³ per formula unit, formation energy -1615 kJ/mol

TlYbS2
Space group R-3m (No. 166), 12 atoms in the conventional cell
Cell: a = 3.930 Å, c = 22.218 Å
Yb ×3 at 0.0000 0.0000 0.0000; neighbours 6 S at 2.70 Å
Tl ×3 at 0.3333 0.6667 0.1667; neighbours 6 S at 3.19 Å
S ×6 at 0.6667 0.3333 0.0658; neighbours 3 Yb at 2.70 Å, 3 Tl at 3.19 Å
Volume 99.1 Å³ per formula unit, formation energy -575 kJ/mol
Same arrangement of atoms: NaCuO2, TlTmSe2